Li2O with oxides of group 4 (calculated, from a machine-learned potential, ±0.15 eV)

{"element": "Ti", "reaction": "TiO2 + 2 Li2O → Li4TiO4", "reaction energy per formula unit formed (eV)": "-1.27"}
{"element": "Zr", "reaction": "ZrO2 + 2 Li2O → Li4ZrO4", "reaction energy per formula unit formed (eV)": "0.04"}
{"element": "Hf", "reaction": "HfO2 + 2 Li2O → Li4HfO4", "reaction energy per formula unit formed (eV)": "0.01"}

Crystal structures (±0.03 eV per atom)

CaSiO3
Space group P-1 (No. 2), 30 atoms in the conventional cell
Cell: a = 6.630 Å, b = 6.674 Å, c = 9.247 Å, α = 69.77 °, β = 83.58 °, γ = 76.02 °
Ca ×2 at 0.9258 0.5782 0.6647; neighbours 6 O at 2.31–2.44 Å
Ca ×2 at 0.5876 0.2310 0.6476; neighbours 7 O at 2.28–2.87 Å
Ca ×2 at 0.7619 0.7448 0.9993; neighbours 8 O at 2.33–2.66 Å
Si ×2 at 0.0424 0.0224 0.6985; neighbours 4 O at 1.59–1.66 Å
Si ×2 at 0.2703 0.7741 0.9845; neighbours 4 O at 1.59–1.68 Å
Si ×2 at 0.3928 0.6615 0.7064; neighbours 4 O at 1.60–1.66 Å
O ×2 at 0.2449 0.9017 0.6136; neighbours 2 Si at 1.66 Å, 1 Ca at 2.87 Å
O ×2 at 0.9564 0.2698 0.5961; neighbours 1 Si at 1.59 Å, 3 Ca at 2.31–2.50 Å
O ×2 at 0.8599 0.8895 0.7358; neighbours 1 Si at 1.61 Å, 3 Ca at 2.32–2.49 Å
O ×2 at 0.1363 0.0050 0.8627; neighbours 2 Si at 1.66 Å, 1 Ca at 2.66 Å
O ×2 at 0.6140 0.1560 0.9055; neighbours 1 Si at 1.59 Å, 3 Ca at 2.28–2.56 Å
O ×2 at 0.8716 0.3997 0.9401; neighbours 1 Si at 1.59 Å, 3 Ca at 2.44–2.47 Å
O ×2 at 0.7320 0.5289 0.2568; neighbours 1 Si at 1.60 Å, 3 Ca at 2.33–2.60 Å
O ×2 at 0.4131 0.3823 0.4060; neighbours 1 Si at 1.60 Å, 3 Ca at 2.34–2.45 Å
O ×2 at 0.5463 0.3095 0.1351; neighbours 2 Si at 1.65–1.68 Å, 1 Ca at 2.66 Å
Volume 62.1 Å³ per formula unit, formation energy -17.00 eV per formula unit

SrMgV2O7
Space group P2_1/c (No. 14), 88 atoms in the conventional cell
Cell: a = 6.790 Å, b = 14.791 Å, c = 11.242 Å, β = 98.99 °
Sr ×4 at 0.4150 0.0054 0.2542; neighbours 9 O at 2.46–3.36 Å
Sr ×4 at 0.1576 0.3751 0.0182; neighbours 9 O at 2.51–3.05 Å
Mg ×4 at 0.8603 0.3247 0.4231; neighbours 6 O at 1.98–2.19 Å
Mg ×4 at 0.4946 0.2459 0.2516; neighbours 6 O at 2.05–2.13 Å
V ×4 at 0.3722 0.3639 0.4795; neighbours 4 O at 1.68–1.74 Å
V ×4 at 0.9097 0.0123 0.1800; neighbours 5 O at 1.66–1.99 Å, 1 V at 2.83 Å
V ×4 at 0.3439 0.8635 0.4798; neighbours 4 O at 1.68–1.74 Å
V ×4 at 0.9837 0.2007 0.1990; neighbours 5 O at 1.66–2.27 Å, 1 V at 2.83 Å
O ×4 at 0.1789 0.2923 0.4502; neighbours 1 V at 1.68 Å, 1 Mg at 2.19 Å, 1 Sr at 2.60 Å
O ×4 at 0.2159 0.4819 0.2112; neighbours 1 V at 1.66 Å, 2 Sr at 2.50–2.66 Å
O ×4 at 0.4685 0.1425 0.1283; neighbours 1 V at 1.70 Å, 1 Mg at 2.05 Å, 1 Sr at 2.53 Å
O ×4 at 0.0732 0.1021 0.2835; neighbours 2 V at 1.79–1.99 Å, 2 Sr at 2.63–2.79 Å
O ×4 at 0.1515 0.7844 0.4625; neighbours 2 V at 1.74–2.27 Å, 1 Mg at 2.07 Å, 1 Sr at 2.53 Å
O ×4 at 0.4906 0.8535 0.3696; neighbours 1 V at 1.71 Å, 1 Mg at 2.11 Å, 2 Sr at 2.54–2.60 Å
O ×4 at 0.8104 0.2441 0.2763; neighbours 1 V at 1.69 Å, 2 Mg at 2.02–2.12 Å
O ×4 at 0.9088 0.4383 0.3294; neighbours 1 V at 1.66 Å, 1 Mg at 2.04 Å, 1 Sr at 2.46 Å
O ×4 at 0.2812 0.4731 0.4506; neighbours 2 V at 1.74–1.89 Å, 1 Sr at 3.36 Å
O ×4 at 0.2386 0.9665 0.4609; neighbours 1 V at 1.68 Å, 3 Sr at 2.51–3.05 Å
O ×4 at 0.8979 0.1179 0.0840; neighbours 2 V at 1.81–1.89 Å, 1 Mg at 1.98 Å
O ×4 at 0.4985 0.1437 0.3858; neighbours 1 V at 1.71 Å, 1 Mg at 2.13 Å, 2 Sr at 2.54–2.95 Å
O ×4 at 0.1857 0.2649 0.2025; neighbours 1 V at 1.66 Å, 1 Mg at 2.10 Å, 1 Sr at 2.62 Å
O ×4 at 0.4508 0.8424 0.1138; neighbours 1 V at 1.74 Å, 2 Mg at 2.07–2.10 Å, 1 Sr at 2.91 Å
Volume 139.4 Å³ per formula unit, formation energy -31.21 eV per formula unit

Crystal structures (±5 kJ/mol per atom)

U6Si11O
Space group Amm2 (No. 38), 36 atoms in the conventional cell
Cell: a = 7.527 Å, b = 11.964 Å, c = 7.124 Å
U ×8 at 0.7551 0.8399 0.8443; neighbours 1 O at 2.66 Å, 10 Si at 2.92–3.13 Å, 3 U at 4.04–4.07 Å
U ×4 at 0.7417 0.5000 0.8450; neighbours 11 Si at 2.79–3.12 Å, 8 U at 3.64–4.07 Å
Si ×4 at 0.5000 0.6699 0.0099; neighbours 3 Si at 2.30–2.35 Å, 6 U at 2.97–3.06 Å
Si ×2 at 0.5000 0.5000 0.5081; neighbours 3 Si at 2.35–2.38 Å, 6 U at 2.95–3.01 Å
Si ×4 at 0.0000 0.6523 0.6805; neighbours 2 Si at 2.36 Å, 6 U at 2.91–3.13 Å
Si ×2 at 0.0000 0.5000 0.1255; neighbours 1 O at 1.67 Å, 2 Si at 2.29 Å, 2 U at 2.79 Å
Si ×4 at 0.0000 0.6787 0.0102; neighbours 3 Si at 2.29–2.37 Å, 6 U at 2.92–3.12 Å
Si ×4 at 0.5000 0.6672 0.6818; neighbours 3 Si at 2.30–2.35 Å, 6 U at 2.94–3.08 Å
Si ×2 at 0.5000 0.5000 0.1740; neighbours 3 Si at 2.35–2.38 Å, 6 U at 2.97 Å
O ×2 at 0.0000 0.5000 0.3605; neighbours 1 Si at 1.67 Å, 4 U at 2.66 Å
Volume 320.7 Å³ per formula unit, formation energy −1000 kJ/mol

TiTa2O6
Space group Cm (No. 8), 36 atoms in the conventional cell
Cell: a = 9.008 Å, b = 6.773 Å, c = 7.348 Å, β = 114.35 °
Ta ×2 at 0.1753 0.5000 0.1765; neighbours 6 O at 1.92–2.05 Å
Ta ×2 at 0.8183 0.5000 0.8194; neighbours 6 O at 1.93–2.16 Å, 1 Ta at 2.73 Å
Ta ×2 at 0.5165 0.5000 0.5115; neighbours 6 O at 1.97–2.15 Å, 1 Ta at 2.73 Å
Ta ×2 at 0.4963 0.5000 0.9932; neighbours 6 O at 1.95–2.02 Å
Ti ×2 at 0.1476 0.5000 0.6451; neighbours 6 O at 1.92–2.20 Å, 1 Ti at 2.73 Å
Ti ×2 at 0.8411 0.5000 0.3461; neighbours 6 O at 1.98–2.13 Å, 1 Ti at 2.73 Å
O ×2 at 0.2731 0.5000 0.9721; neighbours 2 Ta at 1.95–2.03 Å, 1 Ti at 2.19 Å
O ×2 at 0.9315 0.5000 0.6465; neighbours 1 Ta at 1.93 Å, 2 Ti at 1.95–2.01 Å
O ×2 at 0.5900 0.5000 0.2936; neighbours 2 Ta at 1.97–2.01 Å, 1 Ti at 2.13 Å
O ×2 at 0.0612 0.5000 0.3477; neighbours 1 Ta at 1.92 Å, 2 Ti at 1.98–2.00 Å
O ×2 at 0.7282 0.5000 0.0295; neighbours 2 Ta at 1.99–2.02 Å, 1 Ti at 2.12 Å
O ×2 at 0.4075 0.5000 0.7018; neighbours 2 Ta at 1.95–2.01 Å, 1 Ti at 2.20 Å
O ×4 at 0.8290 0.7973 0.3328; neighbours 2 Ta at 1.95–2.15 Å, 1 Ti at 2.02 Å
O ×4 at 0.0059 0.2984 0.0031; neighbours 3 Ta at 2.02–2.16 Å
O ×4 at 0.1718 0.7818 0.6726; neighbours 1 Ti at 1.92 Å, 2 Ta at 1.98–2.04 Å
Volume 102.1 Å³ per formula unit, formation energy −2619 kJ/mol

KAl4Fe3H2O12
Space group C2/m (No. 12), 44 atoms in the conventional cell
Cell: a = 5.344 Å, b = 9.261 Å, c = 10.319 Å, β = 100.14 °
K ×2 at 0.5000 0.5000 0.0000; neighbours 6 O at 2.73–2.75 Å
Al ×8 at 0.4257 0.1661 0.7831; neighbours 4 O at 1.71–1.91 Å
Fe ×2 at 0.5000 0.0000 0.5000; neighbours 6 O at 2.02–2.06 Å
Fe ×4 at 0.5000 0.3259 0.5000; neighbours 6 O at 2.00–2.08 Å
H ×4 at 0.9082 0.0000 0.6944; neighbours 1 O at 0.98 Å
O ×8 at 0.3631 0.1639 0.5953; neighbours 1 Al at 1.91 Å, 3 Fe at 2.00–2.02 Å
O ×4 at 0.8717 0.0000 0.5979; neighbours 1 H at 0.98 Å, 3 Fe at 2.06–2.08 Å
O ×4 at 0.5615 0.0000 0.8185; neighbours 2 Al at 1.71 Å, 1 K at 2.73 Å
O ×8 at 0.1237 0.1876 0.8151; neighbours 2 Al at 1.71 Å, 1 K at 2.75 Å
Volume 251.3 Å³ per formula unit, formation energy −5036 kJ/mol

Li2O with oxides of group 7 (±2 kcal/mol)

Mn: reaction MnO2 + Li2O ⟶ Li2MnO3; energy per formula unit of product -36 kcal/mol; change in volume -4.9 %. Tc: reaction TcO2 + Li2O ⟶ Li2TcO3; energy per formula unit of product -21 kcal/mol; change in volume -5.4 %. Re: reaction ReO2 + Li2O ⟶ Li2ReO3; energy per formula unit of product 1 kcal/mol; change in volume -4.1 %.

Lu2O3 with oxides of the pnictogens (±0.1 eV)

element  reaction                  reaction energy per formula unit formed (eV)
P        P2O5 + Lu2O3 = 2 LuPO4    -2.60
As       As2O5 + Lu2O3 = 2 LuAsO4  -1.72
Sb       Sb2O5 + Lu2O3 = 2 LuSbO4  -1.08

K2O with oxides of group 4 (±14 kJ/mol)

Ti: reaction 2 TiO2 + K2O ⟶ K2Ti2O5; reaction energy per formula unit formed -268 kJ/mol. Zr: reaction 2 ZrO2 + K2O ⟶ K2Zr2O5; reaction energy per formula unit formed -155 kJ/mol. Hf: reaction 2 HfO2 + K2O ⟶ K2Hf2O5; reaction energy per formula unit formed -163 kJ/mol.

AO2, A = V, Cr, Mn, Co and Ni, space group Pnma (No. 62) (±3 kJ/mol per atom)

{"compound": "VO2", "a (Å)": "8.554", "b (Å)": "3.000", "c (Å)": "10.169", "A–O distance (Å)": "1.76", "formation energy from the elements (kJ/mol)": "-696"}
{"compound": "CrO2", "a (Å)": "8.499", "b (Å)": "2.928", "c (Å)": "10.154", "A–O distance (Å)": "1.85", "formation energy from the elements (kJ/mol)": "-558"}
{"compound": "MnO2", "a (Å)": "8.466", "b (Å)": "2.842", "c (Å)": "10.153", "A–O distance (Å)": "1.87", "formation energy from the elements (kJ/mol)": "-520"}
{"compound": "CoO2", "a (Å)": "8.218", "b (Å)": "2.813", "c (Å)": "9.860", "A–O distance (Å)": "1.82", "formation energy from the elements (kJ/mol)": "-275"}
{"compound": "NiO2", "a (Å)": "8.227", "b (Å)": "2.797", "c (Å)": "9.779", "A–O distance (Å)": "1.84", "formation energy from the elements (kJ/mol)": "-213"}

Sb2O3 with oxides of group 6 (±0.15 eV)

- Cr: reaction CrO3 + Sb2O3 -> CrSb2O6, reaction energy per formula unit formed -2.05 eV
- Mo: reaction MoO3 + Sb2O3 -> MoSb2O6, reaction energy per formula unit formed -0.22 eV
- W: reaction WO3 + Sb2O3 -> WSb2O6, reaction energy per formula unit formed -0.23 eV

Crystal structures (±0.05 eV per atom)

Co2HAsO5
Space group Pnnm (No. 58), 36 atoms in the conventional cell
Cell: a = 8.247 Å, b = 8.528 Å, c = 6.045 Å
Co ×4 at 0.5000 0.5000 0.2462
Co ×4 at 0.6368 0.1312 0.0000
As ×4 at 0.7519 0.2540 0.5000
H ×4 at 0.7171 0.4137 0.0000
O ×4 at 0.5750 0.3529 0.5000
O ×4 at 0.6085 0.3716 0.0000
O ×4 at 0.8971 0.3922 0.5000
O ×8 at 0.7718 0.1363 0.2772
Volume 106.3 Å³ per formula unit, formation energy -12.72 eV per formula unit

KMnO4
Space group Pnma (No. 62), 24 atoms in the conventional cell
Cell: a = 8.988 Å, b = 5.608 Å, c = 7.327 Å
K ×4 at 0.3192 0.7500 0.6579
Mn ×4 at 0.4358 0.7500 0.1933
O ×8 at 0.0819 0.0152 0.8196
O ×4 at 0.3074 0.7500 0.0399
O ×4 at 0.5977 0.7500 0.0996
Volume 92.3 Å³ per formula unit, formation energy -8.65 eV per formula unit

Li3Cr3P4O16
Space group P1 (No. 1), 78 atoms in the conventional cell
Cell: a = 8.077 Å, b = 8.468 Å, c = 12.860 Å, α = 89.95 °, β = 89.99 °, γ = 89.59 °
Li: neighbours 4 to 6 O at 1.88–2.42 Å
Cr: neighbours 5 to 6 O at 1.87–2.05 Å
P: neighbours 4 O at 1.48–1.62 Å
O: neighbours 1 P at 1.48–1.62 Å, 0 to 2 Cr at 1.87–2.05 Å, 0 to 2 Li at 1.88–2.42 Å
Volume 293.2 Å³ per formula unit, formation energy -63.52 eV per formula unit

Na2O with oxides of the 3d metals (±0.18 eV)

element	reaction	reaction energy per formula unit formed (eV)
Mn	MnO + 3 Na2O -> Na6MnO4	-0.22
Co	CoO + 3 Na2O -> Na6CoO4	-0.43
Ni	NiO + 3 Na2O -> Na6NiO4	0.12
Cu	CuO + 3 Na2O -> Na6CuO4	0.03
Zn	ZnO + 3 Na2O -> Na6ZnO4	-0.47